# Relaxed crystal structures (computed, ±1.2 kcal/mol per atom)

BaBGe2
Space group F-43m (No. 216), 16 atoms in the conventional cell
Cell: a = 6.988 Å
Ba ×4 at 0.0000 0.0000 0.0000; neighbours 4 B at 3.03 Å, 10 Ge at 3.03–3.49 Å, 12 Ba at 4.94 Å
Ge ×4 at 0.7500 0.7500 0.2500; neighbours 4 Ba at 3.03 Å
Ge ×4 at 0.5000 0.5000 0.5000; neighbours 6 Ba at 3.49 Å
B ×4 at 0.7500 0.7500 0.7500; neighbours 4 Ba at 3.03 Å
Volume 85.3 Å³ per formula unit, formation energy 64 kcal/mol

Ba2LaCl7
Space group P-1 (No. 2), 40 atoms in the conventional cell
Cell: a = 10.007 Å, b = 11.978 Å, c = 12.281 Å, α = 61.66 °, β = 73.67 °, γ = 70.65 °
Ba ×2 at 0.4328 0.3762 0.3971; neighbours 9 Cl at 3.00–3.90 Å
Ba ×2 at 0.2690 0.0227 0.6709; neighbours 8 Cl at 2.98–3.32 Å
Ba ×2 at 0.0659 0.5703 0.6280; neighbours 9 Cl at 2.97–3.84 Å
Ba ×2 at 0.5213 0.7573 0.1278; neighbours 8 Cl at 3.01–3.27 Å
La ×2 at 0.2208 0.9726 0.3512; neighbours 8 Cl at 2.80–3.04 Å
La ×2 at 0.1230 0.6502 0.9848; neighbours 7 Cl at 2.78–3.02 Å
Cl ×2 at 0.0430 0.1249 0.4885; neighbours 2 La at 2.90–3.02 Å, 2 Ba at 3.14–3.17 Å
Cl ×2 at 0.2417 0.7354 0.3444; neighbours 1 La at 2.82 Å, 3 Ba at 3.26–3.90 Å
Cl ×2 at 0.2127 0.5383 0.2187; neighbours 1 La at 2.80 Å, 2 Ba at 3.04–3.18 Å
Cl ×2 at 0.3898 0.1258 0.3764; neighbours 1 La at 3.04 Å, 3 Ba at 3.22–3.32 Å
Cl ×2 at 0.0625 0.3821 0.1337; neighbours 2 La at 2.87–3.02 Å, 1 Ba at 3.09 Å
Cl ×2 at 0.1366 0.2997 0.8674; neighbours 1 La at 2.78 Å, 2 Ba at 3.20–3.27 Å
Cl ×2 at 0.3484 0.0398 0.1006; neighbours 1 La at 2.80 Å, 2 Ba at 3.01–3.15 Å
Cl ×2 at 0.7298 0.1967 0.3946; neighbours 1 La at 2.88 Å, 3 Ba at 3.04–3.84 Å
Cl ×2 at 0.6204 0.5378 0.3762; neighbours 4 Ba at 2.97–3.26 Å
Cl ×2 at 0.5222 0.8434 0.3374; neighbours 1 La at 2.90 Å, 3 Ba at 2.98–3.20 Å
Cl ×2 at 0.3117 0.8082 0.9403; neighbours 1 La at 2.87 Å, 2 Ba at 3.12–3.26 Å
Cl ×2 at 0.8594 0.6649 0.4423; neighbours 4 Ba at 3.07–3.23 Å
Cl ×2 at 0.0023 0.9115 0.8082; neighbours 2 La at 2.91 Å, 1 Ba at 3.07 Å
Cl ×2 at 0.6264 0.4862 0.1165; neighbours 1 La at 2.82 Å, 2 Ba at 3.12–3.32 Å
Volume 302.2 Å³ per formula unit, formation energy −656 kcal/mol

Tb6Ta4Al43
Space group P6_3/mcm (No. 193), 106 atoms in the conventional cell
Cell: a = 11.047 Å, c = 17.762 Å
Tb ×12 at 0.0000 0.4704 0.0961; neighbours 15 Al at 3.04–3.45 Å, 1 Tb at 3.48 Å, 1 Ta at 3.50 Å
Ta ×2 at 0.0000 0.0000 0.0000; neighbours 12 Al at 2.69–2.88 Å
Ta ×6 at 0.0000 0.2720 0.2500; neighbours 10 Al at 2.61–2.75 Å, 2 Tb at 3.50 Å
Al ×12 at 0.5936 0.4449 0.2500; neighbours 1 Ta at 2.71 Å, 7 Al at 2.73–2.86 Å, 2 Tb at 3.08 Å
Al ×12 at 0.0000 0.8408 0.6148; neighbours 2 Ta at 2.69 Å, 7 Al at 2.75–2.94 Å, 1 Tb at 3.45 Å
Al ×12 at 0.4944 0.2472 0.0000; neighbours 6 Al at 2.73–2.85 Å, 4 Tb at 3.12–3.40 Å
Al ×6 at 0.0000 0.8521 0.2500; neighbours 2 Ta at 2.61 Å, 10 Al at 2.83–2.94 Å
Al ×8 at 0.6667 0.3333 0.1252; neighbours 9 Al at 2.71–2.84 Å, 3 Tb at 3.25 Å
Al ×12 at 0.0000 0.7438 0.0297; neighbours 9 Al at 2.73–3.02 Å, 1 Ta at 2.88 Å, 2 Tb at 3.24 Å
Al ×24 at 0.3957 0.2367 0.1623; neighbours 6 Al at 2.71–2.88 Å, 1 Ta at 2.75 Å, 2 Tb at 3.04–3.33 Å
Volume 938.6 Å³ per formula unit, formation energy −418 kcal/mol

MgSiO3
Space group P2_1/c (No. 14), 80 atoms in the conventional cell
Cell: a = 18.197 Å, b = 8.781 Å, c = 5.160 Å, β = 90.20 °
Mg ×4 at 0.3742 0.6536 0.4269; neighbours 6 O at 1.99–2.15 Å
Mg ×4 at 0.3740 0.0111 0.4295; neighbours 5 O at 1.98–2.24 Å
Mg ×4 at 0.8748 0.6536 0.1389; neighbours 6 O at 2.00–2.16 Å
Mg ×4 at 0.8798 0.0104 0.1412; neighbours 6 O at 1.98–2.39 Å
Si ×4 at 0.4772 0.1595 0.7333; neighbours 4 O at 1.58–1.66 Å
Si ×4 at 0.7740 0.3394 0.9222; neighbours 4 O at 1.58–1.66 Å
Si ×4 at 0.7272 0.6606 0.4844; neighbours 4 O at 1.59–1.66 Å
Si ×4 at 0.9733 0.1633 0.6952; neighbours 4 O at 1.59–1.68 Å
O ×4 at 0.5654 0.1603 0.7403; neighbours 1 Si at 1.61 Å, 3 Mg at 2.04–2.15 Å
O ×4 at 0.4376 0.9993 0.7517; neighbours 1 Si at 1.58 Å, 2 Mg at 1.99–2.02 Å
O ×4 at 0.4458 0.2820 0.9476; neighbours 2 Si at 1.65 Å, 1 Mg at 2.24 Å
O ×4 at 0.6856 0.3378 0.9141; neighbours 1 Si at 1.61 Å, 3 Mg at 2.04–2.12 Å
O ×4 at 0.8140 0.4976 0.9554; neighbours 1 Si at 1.58 Å, 2 Mg at 2.00–2.02 Å
O ×4 at 0.8043 0.2877 0.6314; neighbours 2 Si at 1.65–1.66 Å, 1 Mg at 2.24 Å
O ×4 at 0.8160 0.6587 0.4758; neighbours 1 Si at 1.62 Å, 3 Mg at 2.04–2.14 Å
O ×4 at 0.6861 0.5097 0.3917; neighbours 1 Si at 1.59 Å, 2 Mg at 1.98–2.04 Å
O ×4 at 0.6993 0.7044 0.7803; neighbours 2 Si at 1.66 Å
O ×4 at 0.0620 0.1622 0.6943; neighbours 1 Si at 1.61 Å, 3 Mg at 2.03–2.16 Å
O ×4 at 0.9338 0.0169 0.8090; neighbours 1 Si at 1.59 Å, 2 Mg at 1.98–2.04 Å
O ×4 at 0.9469 0.3066 0.8881; neighbours 2 Si at 1.68 Å, 1 Mg at 2.39 Å
Volume 51.5 Å³ per formula unit, formation energy −372 kcal/mol